RbSe polymorphs (calculated, ±0.3 kcal/mol)

a) P-62m, 75.3 Å³ per formula unit, energy above the lowest 0.0 kcal/mol
   Rb: 6 Se at 3.39–3.44 Å
   Rb: 6 Se at 3.46–3.52 Å
   Se: 1 Se at 2.42 Å, 6 Rb at 3.39–3.52 Å
   Se: 1 Se at 2.40 Å, 6 Rb at 3.44–3.46 Å
b) R-3m, 81.2 Å³ per formula unit, energy above the lowest 28.5 kcal/mol
   Rb: 6 Se at 3.44 Å
   Se: 6 Rb at 3.44 Å

---

Solid-state reactions, energies at 0 K

3 Rb2Se + 2 GaI3 = 6 RbI + Ga2Se3
Formation energies (kJ/mol): Rb2Se -361.63; GaI3 -224.81; RbI -333.47; Ga2Se3 -358.11.
ΔE = 6×(-333.47) + 1×(-358.11) − 3×(-361.63) − 2×(-224.81) ≈ -824 ± 50 kJ/mol

3 Rb2O + 2 GdBr3 = 6 RbBr + Gd2O3
Formation energies (kJ/mol): Rb2O -324.0; GdBr3 -810.7; RbBr -388.6; Gd2O3 -1839.1.
ΔE = 6×(-388.6) + 1×(-1839.1) − 3×(-324.0) − 2×(-810.7) ≈ -1577 ± 30 kJ/mol

3 CaCl2 + 2 YF3 = 3 CaF2 + 2 YCl3
Formation energies (kJ/mol): CaCl2 -800.9; YF3 -1734.3; CaF2 -1232.7; YCl3 -1017.9.
ΔE = 3×(-1232.7) + 2×(-1017.9) − 3×(-800.9) − 2×(-1734.3) ≈ 137 ± 12 kJ/mol

2 LiCl + BeBr2 = 2 LiBr + BeCl2
Formation energies (kJ/mol): LiCl -410.0; BeBr2 -354.3; LiBr -344.7; BeCl2 -500.8.
ΔE = 2×(-344.7) + 1×(-500.8) − 2×(-410.0) − 1×(-354.3) ≈ -16 ± 5 kJ/mol

2 Ga2Se3 + 3 HfI4 = 4 GaI3 + 3 HfSe2
Formation energies (kJ/mol): Ga2Se3 -358.1; HfI4 -496.3; GaI3 -224.8; HfSe2 -444.5.
ΔE = 4×(-224.8) + 3×(-444.5) − 2×(-358.1) − 3×(-496.3) ≈ -28 ± 70 kJ/mol

Mg3N2 + 2 GdCl3 = 3 MgCl2 + 2 GdN
Formation energies (kJ/mol): Mg3N2 -438; GdCl3 -1016; MgCl2 -644; GdN -337.
ΔE = 3×(-644) + 2×(-337) − 1×(-438) − 2×(-1016) = -136 ± 40 kJ/mol

---

3 Rb2Se + 2 AlBr3 ⟶ 6 RbBr + Al2Se3   -182 ± 12 kcal/mol
3 BeBr2 + 2 YF3 ⟶ 3 BeF2 + 2 YBr3   -58 ± 3 kcal/mol
2 BaI2 + HfCl4 ⟶ 2 BaCl2 + HfI4   -1 ± 1.8 kcal/mol
2 Na3N + 3 CdCl2 ⟶ 6 NaCl + Cd3N2   -292 ± 13 kcal/mol